## Crystal structure (computed, from a machine-learned potential, ±1.5 kcal/mol per atom)

U3H2O10
Space group P-1 (No. 2), 15 atoms in the conventional cell
Cell: a = 5.609 Å, b = 5.741 Å, c = 7.045 Å, α = 72.82 °, β = 72.38 °, γ = 74.16 °
U ×1 at 0.0000 0.0000 0.0000
U ×2 at 0.5435 0.4536 0.7401
H ×2 at 0.8695 0.7932 0.5221
O ×2 at 0.9278 0.0892 0.7451
O ×2 at 0.6546 0.3150 0.4584
O ×2 at 0.3116 0.6853 0.9651
O ×2 at 0.6942 0.7666 0.1346
O ×2 at 0.8013 0.6698 0.6410
Volume 202.3 Å³ per formula unit, formation energy -939 kcal/mol